Relaxed crystal structures (calculated, ±0.05 eV/atom)

### Mo6Ni6C
Space group Fd-3m (No. 227), 104 atoms in the conventional cell, origin choice 2
Cell: a = 10.839 Å
Ni ×32 at 0.5416 0.0416 0.2084
Ni ×16 at 0.7500 0.0000 0.2500
Mo ×48 at 0.5728 0.8750 0.3750
C ×8 at 0.8750 0.8750 0.8750
Volume 159.2 Å³ per formula unit, formation energy -0.106 eV/atom
Same arrangement of atoms: W6Ni6C

### MnH4N2SO4
Space group Pccn (No. 56), 48 atoms in the conventional cell
Cell: a = 6.339 Å, b = 7.838 Å, c = 9.002 Å
Mn ×4 at 0.0000 0.0000 0.5000
H ×8 at 0.3125 0.8748 0.6854
H ×8 at 0.3977 0.8600 0.5151
S ×4 at 0.7500 0.7500 0.7600
N ×8 at 0.2685 0.8418 0.5805
O ×8 at 0.9371 0.7196 0.8543
O ×8 at 0.7856 0.9017 0.6671
Volume 111.8 Å³ per formula unit, formation energy -1.024 eV/atom

### Mg5Mn3
Space group P2_1/m (No. 11), 16 atoms in the conventional cell
Cell: a = 6.069 Å, b = 4.879 Å, c = 10.525 Å, β = 90.17 °
Mg ×2 at 0.3693 0.2500 0.4601
Mg ×2 at 0.3710 0.2500 0.9545
Mg ×2 at 0.1260 0.2500 0.2042
Mg ×2 at 0.6250 0.2500 0.2139
Mg ×2 at 0.8894 0.7500 0.2987
Mn ×2 at 0.3711 0.7500 0.2931
Mn ×2 at 0.8754 0.2500 0.4622
Mn ×2 at 0.8748 0.2500 0.9567
Volume 155.8 Å³ per formula unit, formation energy 0.143 eV/atom

---

Relaxed crystal structures (±5 kJ/mol per atom)

### LaWN3
Space group Pc (No. 7), 10 atoms in the conventional cell
Cell: a = 4.033 Å, b = 5.614 Å, c = 5.667 Å, β = 90.25 °
La ×2 at 0.5098 0.2420 0.3975; neighbours 12 N at 2.49–3.27 Å
W ×2 at 0.0254 0.7427 0.3952; neighbours 6 N at 1.87–2.19 Å
N ×2 at 0.9893 0.5423 0.7242; neighbours 2 W at 1.88–2.18 Å, 4 La at 2.49–3.27 Å
N ×2 at 0.9852 0.9665 0.1521; neighbours 2 W at 1.87–2.19 Å, 4 La at 2.66–2.96 Å
N ×2 at 0.4901 0.7471 0.4395; neighbours 2 W at 1.89–2.17 Å, 4 La at 2.60–3.07 Å
Volume 64.1 Å³ per formula unit, formation energy -486 kJ/mol

---

### TmBO3
Space group P6_3/m (No. 176), 30 atoms in the conventional cell
Cell: a = 6.543 Å, c = 8.628 Å
Tm ×4 at 0.6667 0.3333 0.0483; neighbours 9 O at 2.29–2.62 Å
Tm ×2 at 0.0000 0.0000 0.0000; neighbours 6 O at 2.29 Å
B ×6 at 0.5891 0.6101 0.2500; neighbours 3 O at 1.36–1.38 Å
O ×12 at 0.2822 0.9335 0.3937; neighbours 1 B at 1.38 Å, 3 Tm at 2.29–2.62 Å
O ×6 at 0.5399 0.6297 0.7500; neighbours 1 B at 1.36 Å, 2 Tm at 2.29 Å
Volume 53.3 Å³ per formula unit, formation energy -1591 kJ/mol

---

### BaMgVF7
Space group P2_1/c (No. 14), 40 atoms in the conventional cell
Cell: a = 5.521 Å, b = 9.787 Å, c = 9.502 Å, β = 93.05 °
Ba ×4 at 0.2376 0.3194 0.5012; neighbours 12 F at 2.59–3.12 Å
Mg ×4 at 0.8052 0.3945 0.1887; neighbours 6 F at 1.89–2.09 Å
V ×4 at 0.3065 0.6117 0.1883; neighbours 6 F at 1.87–1.99 Å
F ×4 at 0.3874 0.4488 0.8747; neighbours 1 V at 1.92 Å, 1 Mg at 1.94 Å, 1 Ba at 3.02 Å
F ×4 at 0.1266 0.0530 0.6288; neighbours 1 V at 1.96 Å, 1 Mg at 1.96 Å, 1 Ba at 2.95 Å
F ×4 at 0.0266 0.7121 0.2473; neighbours 1 V at 1.94 Å, 1 Mg at 2.09 Å, 2 Ba at 2.88–2.91 Å
F ×4 at 0.6141 0.4573 0.6321; neighbours 1 V at 1.87 Å, 2 Ba at 2.68–2.72 Å
F ×4 at 0.2464 0.8093 0.5014; neighbours 1 V at 1.95 Å, 1 Mg at 2.00 Å, 2 Ba at 2.95–3.12 Å
F ×4 at 0.4765 0.7819 0.2505; neighbours 1 V at 1.99 Å, 1 Mg at 2.02 Å, 2 Ba at 2.94–2.96 Å
F ×4 at 0.1141 0.9590 0.1276; neighbours 1 Mg at 1.89 Å, 2 Ba at 2.59–2.62 Å
Volume 128.2 Å³ per formula unit, formation energy -3592 kJ/mol